Crystal structures (computed, from a machine-learned potential, ±1.2 kcal/mol per atom)

### AgErP2Se6
Space group P-31c (No. 163), 20 atoms in the conventional cell
Cell: a = 6.564 Å, c = 13.372 Å
Er ×2; neighbours 6 Se at 2.83 Å
Ag ×2; neighbours 6 Se at 2.90 Å
P ×4; neighbours 3 Se at 2.19 Å, 1 P at 2.23 Å
Se ×12; neighbours 1 P at 2.19 Å, 1 Er at 2.83 Å, 1 Ag at 2.90 Å
Volume 249.5 Å³ per formula unit, formation energy -155 kcal/mol

---

### ErAgPb
Space group P-3m1 (No. 164), 6 atoms in the conventional cell
Cell: a = 4.765 Å, c = 7.582 Å
Er ×2; neighbours 6 Pb at 3.14–3.95 Å, 6 Ag at 3.18–3.21 Å, 2 Er at 3.24–4.35 Å
Ag ×2; neighbours 3 Ag at 2.75 Å, 1 Pb at 3.11 Å, 6 Er at 3.18–3.21 Å
Pb ×2; neighbours 3 Pb at 3.05 Å, 1 Ag at 3.11 Å, 6 Er at 3.14–3.95 Å
Volume 74.5 Å³ per formula unit, formation energy -15 kcal/mol

---

### Er2PtAg
Space group Fm-3m (No. 225), 16 atoms in the conventional cell
Cell: a = 6.958 Å
Er ×8; neighbours 4 Pt at 3.01 Å, 4 Ag at 3.01 Å, 6 Er at 3.48 Å
Ag ×4; neighbours 8 Er at 3.01 Å, 6 Pt at 3.48 Å
Pt ×4; neighbours 8 Er at 3.01 Å, 6 Ag at 3.48 Å
Volume 84.2 Å³ per formula unit, formation energy -72 kcal/mol

---

### Er2RuAg
Space group Fm-3m (No. 225), 16 atoms in the conventional cell
Cell: a = 6.881 Å
Er ×8; neighbours 4 Ru at 2.98 Å, 4 Ag at 2.98 Å, 6 Er at 3.44 Å
Ag ×4; neighbours 8 Er at 2.98 Å, 6 Ru at 3.44 Å
Ru ×4; neighbours 8 Er at 2.98 Å, 6 Ag at 3.44 Å
Volume 81.4 Å³ per formula unit, formation energy -33 kcal/mol